Reaction energies between solids at 0 K (computed, from a machine-learned potential)

6 ZnO + Hf3N4 -> 2 Zn3N2 + 3 HfO2   -1.12 ± 0.6 eV
Y2Te3 + Gd2O3 -> Y2O3 + Gd2Te3   -0.66 ± 0.3 eV
3 Ag2S + 2 YCl3 -> 6 AgCl + Y2S3   1.92 ± 0.4 eV
3 ZnS + Nd2Se3 -> 3 ZnSe + Nd2S3   -0.34 ± 0.3 eV
3 BeCl2 + Zn3N2 -> Be3N2 + 3 ZnCl2   -3.48 ± 0.5 eV
Al2Te3 + 2 LuI3 -> 2 AlI3 + Lu2Te3   0.22 ± 0.4 eV
Li2S + CdO -> Li2O + CdS   -0.53 ± 0.11 eV
2 CsCl + SrI2 -> 2 CsI + SrCl2   -0.81 ± 0.05 eV